# Relaxed crystal structure (calculated, ±0.05 eV per atom)

LuRh3B2
Space group P6/mmm (No. 191), 6 atoms in the conventional cell
Cell: a = 5.334 Å, c = 3.099 Å
Lu ×1; neighbours 6 B at 3.08 Å, 12 Rh at 3.08 Å, 2 Lu at 3.10 Å
B ×2; neighbours 6 Rh at 2.18 Å, 3 Lu at 3.08 Å
Rh ×3; neighbours 4 B at 2.18 Å, 6 Rh at 2.67–3.10 Å, 4 Lu at 3.08 Å
Volume 76.4 Å³ per formula unit, formation energy -4.29 eV per formula unit
Same arrangement of atoms: GdIr3B2, TbIr3B2, TmIr3B2, DyRh3B2